Crystal structures (computed, machine-learned potential, ±0.05 eV per atom)

### Mg14MnSn
Space group Amm2 (No. 38), 32 atoms in the conventional cell
Cell: a = 10.263 Å, b = 6.292 Å, c = 10.928 Å
Mg ×2 at 0.0000 0.5000 0.6663; neighbours 12 Mg at 3.14–3.18 Å
Mg ×2 at 0.0000 0.0000 0.6662; neighbours 12 Mg at 3.14–3.20 Å
Mg ×4 at 0.5000 0.7510 0.4150; neighbours 8 Mg at 3.11–3.16 Å, 2 Mn at 3.12–3.19 Å, 2 Sn at 3.13–3.18 Å
Mg ×4 at 0.0000 0.7504 0.4172; neighbours 12 Mg at 3.14–3.20 Å
Mg ×8 at 0.2561 0.7461 0.5837; neighbours 1 Mn at 3.09 Å, 10 Mg at 3.10–3.20 Å, 1 Sn at 3.11 Å
Mg ×4 at 0.2534 0.0000 0.3312; neighbours 1 Mn at 3.09 Å, 11 Mg at 3.11–3.19 Å
Mg ×4 at 0.2495 0.5000 0.3338; neighbours 11 Mg at 3.14–3.17 Å, 1 Sn at 3.15 Å
Mn ×2 at 0.5000 0.5000 0.6685; neighbours 10 Mg at 3.09–3.19 Å, 2 Sn at 3.15 Å
Sn ×2 at 0.5000 0.0000 0.6679; neighbours 10 Mg at 3.11–3.18 Å, 2 Mn at 3.15 Å
Volume 352.9 Å³ per formula unit, formation energy 0.00 eV per formula unit

### Mg6MnSn
Space group Amm2 (No. 38), 16 atoms in the conventional cell
Cell: a = 5.032 Å, b = 6.284 Å, c = 10.807 Å
Mg ×4 at 0.5000 0.2455 0.0818; neighbours 8 Mg at 3.09–3.20 Å, 2 Mn at 3.09–3.16 Å, 2 Sn at 3.13 Å
Mg ×2 at 0.5000 0.5000 0.8338; neighbours 10 Mg at 3.09–3.13 Å, 2 Mn at 3.14 Å
Mg ×4 at 0.0000 0.2461 0.9148; neighbours 2 Sn at 3.06–3.19 Å, 2 Mn at 3.08 Å, 8 Mg at 3.09–3.19 Å
Mg ×2 at 0.0000 0.5000 0.6684; neighbours 10 Mg at 3.09–3.15 Å, 2 Sn at 3.14 Å
Mn ×2 at 0.5000 0.5000 0.3342; neighbours 2 Sn at 3.08 Å, 10 Mg at 3.08–3.16 Å
Sn ×2 at 0.0000 0.5000 0.1701; neighbours 10 Mg at 3.06–3.19 Å, 2 Mn at 3.08 Å
Volume 170.9 Å³ per formula unit, formation energy -0.04 eV per formula unit